Relaxed crystal structures (calculated, ±0.05 eV per atom)

### Na10Mg6Sn2Si3S9O48
Space group P1 (No. 1), 234 atoms in the conventional cell
Cell: a = 8.793 Å, b = 15.165 Å, c = 21.706 Å, α = 90.02 °, β = 90.19 °, γ = 90.10 °
Na: neighbours 6 to 9 O at 2.19–3.05 Å
Mg: neighbours 6 O at 1.88–2.31 Å
Si: neighbours 4 O at 1.57–1.71 Å
Sn: neighbours 6 O at 1.89–2.21 Å
S: neighbours 4 O at 1.44–1.52 Å
O: neighbours 0 to 1 Si at 1.57–1.71 Å, 0 to 1 Mg at 1.88–2.31 Å, 0 to 3 Na at 2.19–3.05 Å, 0 to 1 S at 1.44–1.52 Å, 0 to 1 Sn at 1.89–2.21 Å
Volume 964.8 Å³ per formula unit, formation energy −173.95 eV per formula unit

---

### Sr3Dy2B4O12
Space group Pna2_1 (No. 33), 84 atoms in the conventional cell
Cell: a = 7.275 Å, b = 8.653 Å, c = 16.152 Å
Sr ×4 at 0.5306 0.8343 0.4576; neighbours 8 O at 2.40–2.91 Å
Sr ×4 at 0.6980 0.3492 0.4138; neighbours 9 O at 2.46–3.23 Å
Sr ×4 at 0.8292 0.8501 0.6632; neighbours 10 O at 2.46–3.39 Å
Dy ×4 at 0.8182 0.9709 0.2902; neighbours 8 O at 2.28–2.54 Å
Dy ×4 at 0.5019 0.8240 0.1223; neighbours 8 O at 2.21–3.21 Å
B ×4 at 0.6542 0.5642 0.9979; neighbours 3 O at 1.36–1.38 Å
B ×4 at 0.5140 0.8737 0.7845; neighbours 3 O at 1.38 Å
B ×4 at 0.6731 0.5444 0.5886; neighbours 3 O at 1.37–1.39 Å
B ×4 at 0.7141 0.6514 0.2859; neighbours 3 O at 1.36–1.39 Å
O ×4 at 0.7355 0.7272 0.2107; neighbours 1 B at 1.39 Å, 3 Dy at 2.37–2.54 Å, 1 Sr at 3.39 Å
O ×4 at 0.6150 0.6937 0.5798; neighbours 1 B at 1.37 Å, 3 Sr at 2.40–2.51 Å
O ×4 at 0.5652 0.7044 0.0046; neighbours 1 B at 1.38 Å, 1 Dy at 2.21 Å, 2 Sr at 2.46–2.59 Å
O ×4 at 0.6310 0.5116 0.2911; neighbours 1 B at 1.36 Å, 1 Dy at 2.28 Å, 2 Sr at 2.48–2.51 Å
O ×4 at 0.6851 0.9879 0.0416; neighbours 1 B at 1.37 Å, 1 Dy at 2.34 Å, 2 Sr at 2.53–2.58 Å
O ×4 at 0.6163 0.7396 0.7808; neighbours 1 B at 1.38 Å, 1 Dy at 2.38 Å, 4 Sr at 2.63–3.23 Å
O ×4 at 0.5376 0.0461 0.2136; neighbours 1 B at 1.39 Å, 2 Dy at 2.44–2.47 Å, 2 Sr at 2.92 Å
O ×4 at 0.7728 0.7304 0.3541; neighbours 1 B at 1.36 Å, 1 Dy at 2.35 Å, 2 Sr at 2.57–2.59 Å
O ×4 at 0.8931 0.9695 0.4337; neighbours 1 B at 1.36 Å, 1 Dy at 2.38 Å, 3 Sr at 2.74–2.91 Å
O ×4 at 0.9122 0.9521 0.1475; neighbours 1 B at 1.39 Å, 3 Dy at 2.41–3.21 Å, 1 Sr at 2.56 Å
O ×4 at 0.7934 0.5296 0.0526; neighbours 1 B at 1.38 Å, 1 Dy at 2.27 Å, 2 Sr at 2.53–2.62 Å
O ×4 at 0.5545 0.0734 0.3587; neighbours 1 B at 1.38 Å, 1 Dy at 2.39 Å, 3 Sr at 2.62–2.82 Å
Volume 254.2 Å³ per formula unit, formation energy −69.61 eV per formula unit

---

### Cs3LaMo3O12
Space group Pnma (No. 62), 76 atoms in the conventional cell
Cell: a = 9.225 Å, b = 6.347 Å, c = 25.680 Å
Cs ×4 at 0.5234 0.7500 0.0932; neighbours 12 O at 3.05–3.96 Å
Cs ×4 at 0.5929 0.7500 0.6836; neighbours 9 O at 2.99–3.50 Å
Cs ×4 at 0.6972 0.7500 0.2602; neighbours 10 O at 3.06–4.03 Å
La ×4 at 0.8152 0.7500 0.9601; neighbours 7 O at 2.39–2.52 Å
Mo ×4 at 0.6065 0.7500 0.8249; neighbours 4 O at 1.76–1.80 Å
Mo ×4 at 0.7633 0.7500 0.5271; neighbours 4 O at 1.73–1.78 Å
Mo ×4 at 0.9794 0.7500 0.1040; neighbours 4 O at 1.75–1.77 Å
O ×4 at 0.7746 0.7500 0.7923; neighbours 1 Mo at 1.76 Å, 4 Cs at 3.00–3.29 Å
O ×4 at 0.8385 0.7500 0.0577; neighbours 1 Mo at 1.76 Å, 1 La at 2.52 Å, 1 Cs at 3.05 Å
O ×4 at 0.6321 0.7500 0.8942; neighbours 1 Mo at 1.80 Å, 1 La at 2.39 Å, 2 Cs at 3.50 Å
O ×4 at 0.7974 0.7500 0.5935; neighbours 1 Mo at 1.73 Å, 3 Cs at 2.99–3.58 Å
O ×8 at 0.6616 0.4748 0.9961; neighbours 1 Mo at 1.78 Å, 1 La at 2.43 Å, 2 Cs at 3.19–3.30 Å
O ×4 at 0.5736 0.7500 0.5147; neighbours 1 Mo at 1.78 Å, 1 La at 2.47 Å
O ×8 at 0.9130 0.4808 0.9008; neighbours 1 Mo at 1.77 Å, 1 La at 2.46 Å, 2 Cs at 3.22–4.03 Å
O ×8 at 0.5145 0.9789 0.8045; neighbours 1 Mo at 1.76 Å, 4 Cs at 3.09–3.50 Å
O ×4 at 0.9015 0.7500 0.1662; neighbours 1 Mo at 1.75 Å, 5 Cs at 3.06–3.96 Å
Volume 375.9 Å³ per formula unit, formation energy −46.44 eV per formula unit

---

### CoH16P3N4O11
Space group P2_1 (No. 4), 70 atoms in the conventional cell
Cell: a = 7.386 Å, b = 10.314 Å, c = 8.144 Å, β = 99.54 °
Co ×2 at 0.6451 0.0017 0.2241; neighbours 4 N at 1.92–1.95 Å, 2 O at 1.93 Å
P ×2 at 0.2094 0.9965 0.6414; neighbours 4 O at 1.49–1.61 Å
P ×2 at 0.5577 0.9465 0.8425; neighbours 4 O at 1.48–1.60 Å
P ×2 at 0.7778 0.1711 0.9552; neighbours 4 O at 1.48–1.63 Å
H ×2 at 0.9773 0.0360 0.2597; neighbours 1 N at 1.02 Å
H ×2 at 0.9546 0.9034 0.3662; neighbours 1 N at 1.02 Å
H ×2 at 0.9352 0.8986 0.1641; neighbours 1 N at 1.02 Å
H ×2 at 0.5682 0.0827 0.4923; neighbours 1 N at 1.02 Å
H ×2 at 0.6815 0.1923 0.4028; neighbours 1 N at 1.02 Å
H ×2 at 0.7939 0.0753 0.5121; neighbours 1 N at 1.02 Å
H ×2 at 0.5647 0.8606 0.4565; neighbours 1 N at 1.02 Å
H ×2 at 0.4399 0.8253 0.2726; neighbours 1 N at 1.03 Å
H ×2 at 0.6495 0.7709 0.3219; neighbours 1 N at 1.02 Å
H ×2 at 0.3118 0.9899 0.1048; neighbours 1 N at 1.02 Å
H ×2 at 0.3365 0.0607 0.2878; neighbours 1 N at 1.02 Å
H ×2 at 0.3786 0.1442 0.1263; neighbours 1 N at 1.02 Å
H ×2 at 0.1867 0.2906 0.2983; neighbours 1 O at 0.98 Å
H ×2 at 0.1662 0.1806 0.4205; neighbours 1 O at 0.98 Å
H ×2 at 0.0671 0.8098 0.6150; neighbours 1 O at 1.02 Å
H ×2 at 0.0018 0.0811 0.8606; neighbours 1 O at 1.00 Å
N ×2 at 0.9037 0.9525 0.2604; neighbours 3 H at 1.02 Å, 1 Co at 1.95 Å
N ×2 at 0.6765 0.0961 0.4307; neighbours 3 H at 1.02 Å, 1 Co at 1.92 Å
N ×2 at 0.5690 0.8493 0.3323; neighbours 3 H at 1.02 Å, 1 Co at 1.93 Å
N ×2 at 0.3895 0.0551 0.1802; neighbours 3 H at 1.02 Å, 1 Co at 1.94 Å
O ×2 at 0.0383 0.0584 0.6786; neighbours 1 P at 1.49 Å
O ×2 at 0.1697 0.8566 0.5703; neighbours 1 H at 1.02 Å, 1 P at 1.56 Å
O ×2 at 0.3129 0.0691 0.5277; neighbours 1 P at 1.50 Å
O ×2 at 0.3431 0.9773 0.8177; neighbours 2 P at 1.60–1.61 Å
O ×2 at 0.6159 0.9028 0.0191; neighbours 1 P at 1.50 Å, 1 Co at 1.94 Å
O ×2 at 0.5992 0.8584 0.7102; neighbours 1 P at 1.48 Å
O ×2 at 0.6398 0.0867 0.8185; neighbours 2 P at 1.59–1.63 Å
O ×2 at 0.9632 0.0951 0.9717; neighbours 1 H at 1.00 Å, 1 P at 1.56 Å
O ×2 at 0.7839 0.3019 0.8829; neighbours 1 P at 1.48 Å
O ×2 at 0.7079 0.1590 0.1185; neighbours 1 P at 1.51 Å, 1 Co at 1.93 Å
O ×2 at 0.0936 0.2363 0.3370; neighbours 2 H at 0.98 Å
Volume 305.9 Å³ per formula unit, formation energy −43.43 eV per formula unit

---

### Dy2PdSi3
Space group P6/mmm (No. 191), 12 atoms in the conventional cell
Cell: a = 8.112 Å, c = 3.999 Å
Dy ×3 at 0.0000 0.5000 0.5000; neighbours 4 Pd at 3.08 Å, 8 Si at 3.08 Å, 8 Dy at 4.00–4.06 Å
Dy ×1 at 0.0000 0.0000 0.5000; neighbours 12 Si at 3.07 Å, 8 Dy at 4.00–4.06 Å
Si ×6 at 0.3318 0.1659 0.0000; neighbours 2 Si at 2.33 Å, 1 Pd at 2.35 Å, 6 Dy at 3.07 Å
Pd ×2 at 0.6667 0.3333 0.0000; neighbours 3 Si at 2.35 Å, 6 Dy at 3.08 Å
Volume 113.9 Å³ per formula unit, formation energy −5.67 eV per formula unit
Same arrangement of atoms: Nd2PdSi3, La2RhSi3, Ce2NiGe3, Ce2RhSi3

---

### K2ZrS4
Space group Pbca (No. 61), 56 atoms in the conventional cell
Cell: a = 6.685 Å, b = 22.823 Å, c = 9.409 Å
K ×8 at 0.5650 0.3024 0.0676; neighbours 10 S at 3.18–3.94 Å
K ×8 at 0.7048 0.5317 0.8565; neighbours 7 S at 3.04–3.52 Å
Zr ×8 at 0.0560 0.3681 0.8299; neighbours 6 S at 2.50–2.59 Å
S ×8 at 0.9268 0.6612 0.9064; neighbours 1 S at 2.11 Å, 1 Zr at 2.57 Å, 5 K at 3.29–3.56 Å
S ×8 at 0.3702 0.0658 0.3357; neighbours 2 Zr at 2.50–2.59 Å, 4 K at 3.04–3.94 Å
S ×8 at 0.1143 0.5887 0.9477; neighbours 1 S at 2.11 Å, 1 Zr at 2.58 Å, 4 K at 3.15–3.52 Å
S ×8 at 0.2084 0.7063 0.2294; neighbours 2 Zr at 2.50 Å, 4 K at 3.18–3.67 Å
Volume 179.4 Å³ per formula unit, formation energy −10.39 eV per formula unit

---

### LiCo2P2O8
Space group Pc (No. 7), 52 atoms in the conventional cell
Cell: a = 8.222 Å, b = 5.185 Å, c = 15.896 Å, β = 103.86 °
Li ×2 at 0.5985 0.0950 0.5072; neighbours 4 O at 1.90–2.05 Å
Li ×2 at 0.0381 0.6304 0.7480; neighbours 4 O at 1.93–2.09 Å
Co ×2 at 0.2629 0.7195 0.0640; neighbours 4 O at 1.81–1.88 Å
Co ×2 at 0.7793 0.6241 0.5664; neighbours 4 O at 1.90–1.99 Å
Co ×2 at 0.6990 0.2018 0.3085; neighbours 4 O at 1.80–1.87 Å
Co ×2 at 0.2040 0.1519 0.8240; neighbours 4 O at 1.93–2.00 Å
P ×2 at 0.3880 0.3429 0.3814; neighbours 4 O at 1.50–1.55 Å
P ×2 at 0.4546 0.2182 0.1266; neighbours 4 O at 1.53 Å
P ×2 at 0.8894 0.3028 0.8789; neighbours 4 O at 1.50–1.57 Å
P ×2 at 0.9590 0.1306 0.6313; neighbours 4 O at 1.53–1.56 Å
O ×2 at 0.0553 0.8466 0.0585; neighbours 1 P at 1.56 Å, 1 Co at 1.81 Å
O ×2 at 0.3949 0.6270 0.3648; neighbours 1 P at 1.50 Å, 1 Co at 1.93 Å
O ×2 at 0.2956 0.3829 0.0992; neighbours 1 P at 1.53 Å, 1 Co at 1.83 Å
O ×2 at 0.5569 0.7780 0.5582; neighbours 1 P at 1.53 Å, 1 Li at 1.90 Å, 1 Co at 1.97 Å
O ×2 at 0.5599 0.2125 0.3860; neighbours 1 P at 1.55 Å, 1 Co at 1.87 Å, 1 Li at 1.97 Å
O ×2 at 0.4028 0.9421 0.1427; neighbours 1 P at 1.53 Å, 1 Co at 1.88 Å
O ×2 at 0.8809 0.5697 0.8319; neighbours 1 P at 1.57 Å, 1 Co at 1.87 Å, 1 Li at 2.09 Å
O ×2 at 0.5627 0.3325 0.2109; neighbours 1 P at 1.54 Å, 1 Co at 1.81 Å
O ×2 at 0.7873 0.2564 0.5940; neighbours 1 P at 1.54 Å, 1 Co at 1.95 Å, 1 Li at 2.00 Å
O ×2 at 0.0718 0.2263 0.9060; neighbours 1 P at 1.51 Å, 1 Co at 1.93 Å
O ×2 at 0.7916 0.8863 0.3085; neighbours 1 P at 1.56 Å, 1 Co at 1.80 Å
O ×2 at 0.9341 0.8462 0.6514; neighbours 1 P at 1.53 Å, 1 Li at 1.93 Å, 1 Co at 1.99 Å
O ×2 at 0.8030 0.6893 0.4522; neighbours 1 P at 1.50 Å, 1 Co at 1.90 Å
O ×2 at 0.0579 0.2731 0.7114; neighbours 1 P at 1.53 Å, 1 Li at 1.96 Å, 1 Co at 2.00 Å
O ×2 at 0.2474 0.7850 0.8130; neighbours 1 P at 1.53 Å, 1 Co at 1.95 Å, 1 Li at 1.95 Å
O ×2 at 0.3678 0.7311 0.9731; neighbours 1 P at 1.55 Å, 1 Co at 1.85 Å, 1 Li at 2.05 Å
Volume 164.5 Å³ per formula unit, formation energy −27.15 eV per formula unit

---

### C4H18B11ClNS2
Space group P2_1/c (No. 14), 296 atoms in the conventional cell
Cell: a = 13.352 Å, b = 21.811 Å, c = 10.128 Å, β = 90.88 °
B: neighbours 0 to 1 H at 1.17 Å, 0 to 2 C at 1.70–1.73 Å, 1 to 5 B at 1.72–1.78 Å, 0 to 2 S at 1.90–1.92 Å, 0 to 1 Cl at 1.94–1.96 Å
H: neighbours 0 to 1 N at 1.03 Å, 0 to 1 B at 1.17 Å, 0 to 1 C at 1.09 Å
C: neighbours 0 to 1 C at 1.64 Å, 0 to 4 B at 1.70–1.73 Å, 0 to 1 S at 1.77 Å, 0 to 3 H at 1.09 Å, 0 to 1 N at 1.48 Å
S: neighbours 1 C at 1.77 Å, 1 B at 1.90–1.92 Å
N: neighbours 2 H at 1.03 Å, 2 C at 1.48 Å
Cl: neighbours 1 B at 1.94–1.96 Å
Volume 368.6 Å³ per formula unit, formation energy −6.65 eV per formula unit